## Relaxed crystal structures (calculated, ±0.03 eV per atom)

MgMo2Cl8O2
Space group P1 (No. 1), 13 atoms in the conventional cell
Cell: a = 6.287 Å, b = 7.068 Å, c = 7.097 Å, α = 104.95 °, β = 91.43 °, γ = 106.60 °
Mg ×1 at 0.0923 0.6960 0.2088
Mo ×1 at 0.0727 0.2119 0.2696
Mo ×1 at 0.9188 0.7868 0.7228
Cl ×1 at 0.8199 0.3500 0.1369
Cl ×1 at 0.1743 0.6541 0.8724
Cl ×1 at 0.6475 0.4893 0.7145
Cl ×1 at 0.3563 0.5226 0.2894
Cl ×1 at 0.6550 0.9452 0.6961
Cl ×1 at 0.3491 0.0510 0.3144
Cl ×1 at 0.1737 0.1193 0.8859
Cl ×1 at 0.8120 0.8701 0.1383
O ×1 at 0.0048 0.7463 0.4975
O ×1 at 0.0035 0.2538 0.4951
Volume 290.3 Å³ per formula unit, formation energy -19.29 eV per formula unit

Sr2PrSbO6
Space group Fm-3m (No. 225), 40 atoms in the conventional cell
Cell: a = 8.449 Å
Sr ×8 at 0.7500 0.7500 0.2500
Pr ×4 at 0.0000 0.5000 0.5000
Sb ×4 at 0.0000 0.0000 0.5000
O ×24 at 0.2680 0.0000 0.0000
Volume 150.8 Å³ per formula unit, formation energy -28.66 eV per formula unit
Same arrangement of atoms: K2HgBiI6, Cs2TlBiBr6, AgBa2IO6, Cs2NaBiI6